## Relaxed crystal structures (calculated, machine-learned potential, ±1.2 kcal/mol per atom)

LiLa2As2O8
Space group C2 (No. 5), 26 atoms in the conventional cell
Cell: a = 6.607 Å, b = 10.421 Å, c = 6.160 Å, β = 119.66 °
Li ×2 at 0.0000 0.9763 0.0000; neighbours 4 O at 1.85–1.98 Å
La ×2 at 0.0000 0.9987 0.5000; neighbours 8 O at 2.45–2.56 Å
La ×2 at 0.0000 0.2668 0.0000; neighbours 8 O at 2.46–2.66 Å
As ×2 at 0.0000 0.5255 0.5000; neighbours 4 O at 1.74–1.91 Å
As ×2 at 0.0000 0.7349 0.0000; neighbours 4 O at 1.66–1.71 Å
O ×4 at 0.0799 0.4237 0.3307; neighbours 1 As at 1.74 Å, 2 La at 2.46–2.56 Å
O ×4 at 0.6893 0.5784 0.2710; neighbours 1 Li at 1.85 Å, 1 As at 1.91 Å, 2 La at 2.45–2.48 Å
O ×4 at 0.2471 0.6555 0.1746; neighbours 1 As at 1.66 Å, 2 La at 2.48–2.66 Å
O ×4 at 0.9213 0.8363 0.1629; neighbours 1 As at 1.71 Å, 1 Li at 1.98 Å, 2 La at 2.53–2.55 Å
Volume 184.3 Å³ per formula unit, formation energy -752 kcal/mol

---

Li2FeP4O12
Space group P2_1/c (No. 14), 38 atoms in the conventional cell
Cell: a = 7.346 Å, b = 8.909 Å, c = 8.535 Å, β = 123.94 °
Li ×4 at 0.1789 0.6585 0.2906; neighbours 4 O at 1.83–2.18 Å
Fe ×2 at 0.0000 0.0000 0.0000; neighbours 6 O at 2.10–2.17 Å
P ×4 at 0.5175 0.5970 0.7070; neighbours 4 O at 1.47–1.60 Å
P ×4 at 0.2394 0.1946 0.4008; neighbours 4 O at 1.49–1.59 Å
O ×4 at 0.6443 0.7294 0.6857; neighbours 2 P at 1.56 Å
O ×4 at 0.7215 0.1181 0.9408; neighbours 1 P at 1.50 Å, 1 Li at 2.01 Å, 1 Fe at 2.10 Å
O ×4 at 0.6210 0.4512 0.7255; neighbours 1 P at 1.47 Å, 1 Li at 1.83 Å
O ×4 at 0.5509 0.6437 0.9020; neighbours 2 P at 1.59 Å
O ×4 at 0.1185 0.0619 0.2800; neighbours 1 P at 1.49 Å, 1 Li at 2.10 Å, 1 Fe at 2.11 Å
O ×4 at 0.9069 0.7970 0.0799; neighbours 1 P at 1.49 Å, 1 Fe at 2.17 Å, 1 Li at 2.18 Å
Volume 231.7 Å³ per formula unit, formation energy -1053 kcal/mol

---

LiMnF3
Space group Cmcm (No. 63), 20 atoms in the conventional cell
Cell: a = 5.308 Å, b = 10.616 Å, c = 5.331 Å
Li ×4 at 0.5000 0.9366 0.7500; neighbours 5 F at 1.76–2.00 Å
Mn ×4 at 0.5000 0.5897 0.7500; neighbours 5 F at 1.92–2.11 Å
F ×8 at 0.2505 0.5000 0.5000; neighbours 2 Li at 2.00 Å, 2 Mn at 2.11 Å
F ×4 at 0.5000 0.7704 0.7500; neighbours 1 Li at 1.76 Å, 1 Mn at 1.92 Å
Volume 75.1 Å³ per formula unit, formation energy -340 kcal/mol

---

S
Space group I4/mmm (No. 139), 2 atoms in the conventional cell
Cell: a = 2.345 Å, c = 6.780 Å
S ×2 at 0.5000 0.5000 0.5000; neighbours 4 S at 2.35 Å
Volume 18.6 Å³ per formula unit, formation energy 13 kcal/mol

---

Cs4Pb9
Space group P2_1/c (No. 14), 52 atoms in the conventional cell
Cell: a = 9.898 Å, b = 14.573 Å, c = 16.957 Å, β = 115.02 °
Cs ×4 at 0.1368 0.2670 0.6183; neighbours 10 Pb at 3.75–4.65 Å, 6 Cs at 4.41–5.99 Å
Cs ×4 at 0.2702 0.5411 0.0139; neighbours 9 Pb at 3.95–4.27 Å, 7 Cs at 4.91–5.75 Å
Cs ×4 at 0.7717 0.0671 0.1587; neighbours 11 Pb at 3.81–4.79 Å, 6 Cs at 4.44–5.99 Å
Cs ×4 at 0.7037 0.7305 0.5980; neighbours 9 Pb at 3.81–4.52 Å, 7 Cs at 4.41–5.88 Å
Pb ×4 at 0.9004 0.2931 0.8674; neighbours 4 Pb at 3.11–3.18 Å, 4 Cs at 3.81–3.99 Å
Pb ×4 at 0.3213 0.0144 0.0991; neighbours 4 Pb at 3.06–3.14 Å, 4 Cs at 3.75–4.52 Å
Pb ×4 at 0.4434 0.4020 0.2548; neighbours 5 Pb at 3.06–3.44 Å, 4 Cs at 3.83–4.22 Å
Pb ×4 at 0.9620 0.0802 0.9060; neighbours 5 Pb at 3.09–3.36 Å, 4 Cs at 3.90–4.65 Å
Pb ×4 at 0.7029 0.9903 0.7219; neighbours 5 Pb at 3.14–3.36 Å, 5 Cs at 4.10–4.79 Å
Pb ×4 at 0.5544 0.1959 0.2713; neighbours 4 Pb at 3.11–3.17 Å, 4 Cs at 3.88–4.17 Å
Pb ×4 at 0.4413 0.8234 0.3754; neighbours 4 Pb at 3.08–3.19 Å, 5 Cs at 3.81–4.34 Å
Pb ×4 at 0.9001 0.1609 0.7228; neighbours 4 Pb at 3.08–3.16 Å, 5 Cs at 3.81–4.48 Å
Pb ×4 at 0.7063 0.3086 0.4441; neighbours 5 Pb at 3.07–3.44 Å, 4 Cs at 3.85–4.07 Å
Volume 554.1 Å³ per formula unit, formation energy -74 kcal/mol

---

Ba2SrWO6
Space group R-3 (No. 148), 30 atoms in the conventional cell
Cell: a = 6.094 Å, c = 14.527 Å
Ba ×6 at 0.0000 0.0000 0.2524; neighbours 12 O at 2.69–3.43 Å
Sr ×3 at 0.3333 0.6667 0.6667; neighbours 6 O at 2.41 Å
W ×3 at 0.0000 0.0000 0.5000; neighbours 6 O at 1.92 Å
O ×18 at 0.2898 0.0837 0.4238; neighbours 1 W at 1.92 Å, 1 Sr at 2.41 Å, 4 Ba at 2.69–3.43 Å
Volume 155.7 Å³ per formula unit, formation energy -695 kcal/mol
Same arrangement of atoms: Ba2BiTaO6, Ba2NdSbO6, Ba2SrTeO6, Ba2LaIrO6